# Crystal structures of Ba3Ce2C5O15F2 (calculated, machine-learned potential, ±7 meV/atom)

a) C2/m, 350.7 Å³ per formula unit, relative energy 0 meV/atom; a = 21.249 Å, b = 5.046 Å, c = 13.127 Å, β = 94.8 °
   Ba: 6 to 12 O at 2.66–2.96 Å, 0 to 6 F at 2.71–2.97 Å
   Ce: 1 F at 2.35–2.38 Å, 9 O at 2.45–2.69 Å
   C: 3 O at 1.27–1.29 Å
   O: 1 C at 1.27–1.29 Å, 0 to 2 Ce at 2.45–2.69 Å, 1 to 3 Ba at 2.66–2.96 Å
   F: 1 Ce at 2.35–2.38 Å, 3 Ba at 2.71–2.97 Å
b) Cm, 357.0 Å³ per formula unit, relative energy 45 meV/atom; a = 21.103 Å, b = 5.079 Å, c = 13.825 Å, β = 105.5 °
   Ba: 1 to 3 F at 2.53–3.04 Å, 7 to 10 O at 2.63–3.50 Å
   Ce: 0 to 1 F at 2.26–2.41 Å, 9 to 10 O at 2.43–2.73 Å
   C: 3 O at 1.26–1.30 Å
   O: 1 C at 1.26–1.30 Å, 0 to 2 Ce at 2.43–2.73 Å, 1 to 3 Ba at 2.63–3.50 Å
   F: 0 to 1 Ce at 2.26–2.41 Å, 3 Ba at 2.53–3.04 Å

# Crystal structures of Ba3Cl2O2 (±1.1 kcal/mol)

A) P2_1/c, 197.8 Å³ per formula unit, energy above the lowest 0.0 kcal/mol; a = 7.373 Å, b = 8.072 Å, c = 7.241 Å, β = 113.4 °
   Ba: 2 to 3 O at 2.50–2.59 Å, 3 to 4 Cl at 3.15–3.60 Å
   Cl: 5 Ba at 3.15–3.60 Å
   O: 4 Ba at 2.50–2.59 Å

B) Pnma, 212.7 Å³ per formula unit, energy above the lowest 8.1 kcal/mol; a = 13.078 Å, b = 6.244 Å, c = 10.421 Å
   Ba: 2 to 4 O at 2.36–2.55 Å, 3 to 5 Cl at 3.18–3.84 Å
   Cl: 5 to 7 Ba at 3.18–3.84 Å
   O: 4 Ba at 2.36–2.55 Å

C) Pnma, 197.4 Å³ per formula unit, energy above the lowest 7.1 kcal/mol; a = 12.191 Å, b = 6.195 Å, c = 10.452 Å
   Ba: 2 to 4 O at 2.34–2.58 Å, 3 to 5 Cl at 3.18–3.78 Å
   Cl: 5 to 7 Ba at 3.18–3.78 Å
   O: 4 Ba at 2.34–2.58 Å

D) P2_1/c, 196.8 Å³ per formula unit, energy above the lowest 2.9 kcal/mol; a = 11.538 Å, b = 10.438 Å, c = 13.921 Å, β = 110.2 °
   Ba: 2 to 3 O at 2.38–2.62 Å, 3 to 4 Cl at 3.07–3.80 Å
   Cl: 5 to 6 Ba at 3.07–3.80 Å
   O: 4 Ba at 2.38–2.62 Å